Relaxed crystal structures (calculated, ±0.05 eV/atom)

MgMo3WTe2Se4S2
Space group Cm (No. 8), 26 atoms in the conventional cell
Cell: a = 5.730 Å, b = 3.308 Å, c = 38.919 Å, β = 93.40 °
Mg ×2 at 0.1314 0.5000 0.3834; neighbours 1 S at 2.65 Å, 1 Se at 2.82 Å
Te ×2 at 0.6579 0.5000 0.0444; neighbours 3 Mo at 2.68 Å, 6 Te at 3.31 Å
Te ×2 at 0.6970 0.5000 0.1412; neighbours 3 Mo at 2.68 Å, 6 Te at 3.31 Å
Mo ×2 at 0.0108 0.5000 0.0928; neighbours 6 Te at 2.68 Å, 6 Mo at 3.31 Å
Mo ×2 at 0.0069 0.0000 0.4903; neighbours 6 S at 2.43 Å
Mo ×2 at 0.7504 0.5000 0.2682; neighbours 6 Se at 2.53 Å
W ×2 at 0.2348 0.5000 0.6506; neighbours 6 Se at 2.53 Å
Se ×2 at 0.1010 0.5000 0.3109; neighbours 3 Mo at 2.53 Å, 1 Mg at 2.82 Å
Se ×2 at 0.0853 0.0000 0.6933; neighbours 3 W at 2.53 Å
Se ×2 at 0.0666 0.5000 0.2255; neighbours 3 Mo at 2.53 Å
Se ×2 at 0.0509 0.0000 0.6078; neighbours 3 W at 2.53 Å
S ×2 at 0.1580 0.5000 0.4515; neighbours 3 Mo at 2.43 Å, 1 Mg at 2.65 Å
S ×2 at 0.1892 0.5000 0.5291; neighbours 3 Mo at 2.43 Å
Volume 368.3 Å³ per formula unit, formation energy -0.559 eV/atom

CoGa2N3
Space group Cmc2_1 (No. 36), 24 atoms in the conventional cell
Cell: a = 9.579 Å, b = 5.505 Å, c = 5.140 Å
Ga ×8 at 0.6673 0.6664 0.9931; neighbours 4 N at 1.94–1.96 Å
Co ×4 at 0.0000 0.6627 0.9930; neighbours 4 N at 1.92–1.96 Å
N ×8 at 0.6668 0.6666 0.3710; neighbours 3 Ga at 1.94 Å, 1 Co at 1.96 Å
N ×4 at 0.0000 0.6662 0.3668; neighbours 2 Co at 1.92 Å, 2 Ga at 1.96 Å
Volume 67.8 Å³ per formula unit, formation energy -0.175 eV/atom

Ca2LaMn3O9
Space group Pnma (No. 62), 60 atoms in the conventional cell
Cell: a = 16.052 Å, b = 7.544 Å, c = 5.343 Å
Ca ×4 at 0.4873 0.2500 0.5095; neighbours 10 O at 2.35–3.03 Å
Ca ×4 at 0.8228 0.2500 0.4983; neighbours 12 O at 2.35–3.13 Å
La ×4 at 0.1610 0.2500 0.5079; neighbours 12 O at 2.42–2.99 Å
Mn ×8 at 0.1646 0.5018 0.0056; neighbours 6 O at 1.90–1.94 Å
Mn ×4 at 0.5000 0.5000 0.0000; neighbours 6 O at 1.91–1.93 Å
O ×4 at 0.0067 0.2500 0.4272; neighbours 2 Mn at 1.93 Å, 3 Ca at 2.35–3.03 Å, 1 La at 2.51 Å
O ×4 at 0.3345 0.2500 0.4408; neighbours 2 Mn at 1.90 Å, 3 Ca at 2.35–3.00 Å, 1 La at 2.81 Å
O ×4 at 0.6693 0.2500 0.4441; neighbours 2 Mn at 1.92 Å, 2 La at 2.42–2.93 Å, 2 Ca at 2.48–2.94 Å
O ×8 at 0.0720 0.4645 0.7851; neighbours 2 Mn at 1.92 Å, 3 Ca at 2.38–3.13 Å, 1 La at 2.62 Å
O ×8 at 0.4049 0.4629 0.7918; neighbours 2 Mn at 1.91 Å, 2 Ca at 2.36–2.57 Å, 1 La at 2.67 Å
O ×8 at 0.7416 0.4743 0.7679; neighbours 2 Mn at 1.93–1.94 Å, 2 La at 2.44–2.99 Å, 2 Ca at 2.58–2.63 Å
Volume 161.8 Å³ per formula unit, formation energy -2.715 eV/atom

CaAl2Sn2
Space group P-3m1 (No. 164), 5 atoms in the conventional cell
Cell: a = 4.441 Å, c = 7.553 Å
Ca ×1 at 0.0000 0.0000 0.5000; neighbours 6 Sn at 3.21 Å
Al ×2 at 0.6667 0.3333 0.8723; neighbours 4 Sn at 2.71–2.82 Å
Sn ×2 at 0.6667 0.3333 0.2453; neighbours 4 Al at 2.71–2.82 Å, 3 Ca at 3.21 Å
Volume 129.0 Å³ per formula unit, formation energy -0.267 eV/atom
Same arrangement of atoms: Ag2BaS2, Li2ZrN2, Nd2SO2, CaMg2N2

KSmSnWO6
Space group P4_2/mmc (No. 131), 20 atoms in the conventional cell
Cell: a = 5.907 Å, c = 8.326 Å
K ×2 at 0.0000 0.0000 0.2500; neighbours 12 O at 2.96–3.00 Å
Sm ×2 at 0.0000 0.5000 0.0000; neighbours 6 O at 2.26 Å
Sn ×2 at 0.5000 0.5000 0.7500; neighbours 8 O at 2.91 Å
W ×2 at 0.0000 0.5000 0.5000; neighbours 6 O at 1.91 Å
O ×4 at 0.0000 0.5000 0.7289; neighbours 1 W at 1.91 Å, 1 Sm at 2.26 Å, 2 K at 2.96 Å
O ×8 at 0.2367 0.7219 0.5000; neighbours 1 W at 1.92 Å, 1 Sm at 2.26 Å, 2 Sn at 2.91 Å, 2 K at 3.00 Å
Volume 145.2 Å³ per formula unit, formation energy -2.362 eV/atom
Same arrangement of atoms: KGdSnWO6

K2Hg3C8N8O8
Space group P-1 (No. 2), 29 atoms in the conventional cell
Cell: a = 3.906 Å, b = 10.426 Å, c = 10.692 Å, α = 92.20 °, β = 95.47 °, γ = 94.92 °
K ×2 at 0.7996 0.5092 0.2068; neighbours 8 O at 2.69–3.21 Å, 1 N at 3.18 Å
Hg ×2 at 0.7327 0.1155 0.3947; neighbours 4 N at 2.07–2.57 Å
Hg ×1 at 0.0000 0.0000 0.0000; neighbours 4 N at 2.03–2.80 Å
C ×2 at 0.2073 0.1544 0.6762; neighbours 1 O at 1.18 Å, 1 N at 1.20 Å
C ×2 at 0.2219 0.2272 0.2005; neighbours 1 N at 1.20 Å, 1 O at 1.20 Å
C ×2 at 0.3005 0.6351 0.4783; neighbours 1 O at 1.19 Å, 1 N at 1.20 Å
C ×2 at 0.7004 0.2514 0.9526; neighbours 1 O at 1.19 Å, 1 N at 1.20 Å
N ×2 at 0.3049 0.0830 0.5986; neighbours 1 C at 1.20 Å, 1 Hg at 2.07 Å
N ×2 at 0.7809 0.3134 0.4279; neighbours 1 C at 1.20 Å, 1 Hg at 2.07 Å, 1 K at 3.18 Å
N ×2 at 0.3304 0.8612 0.0282; neighbours 1 C at 1.20 Å, 1 Hg at 2.03 Å
N ×2 at 0.8079 0.8797 0.7621; neighbours 1 C at 1.20 Å, 3 Hg at 2.57–2.80 Å
O ×2 at 0.2939 0.6368 0.0661; neighbours 1 C at 1.19 Å, 3 K at 2.82–3.21 Å
O ×2 at 0.2503 0.3334 0.1610; neighbours 1 C at 1.20 Å, 2 K at 2.69–2.71 Å
O ×2 at 0.3717 0.5771 0.3879; neighbours 1 C at 1.19 Å, 2 K at 2.79–2.84 Å
O ×2 at 0.1136 0.2304 0.7473; neighbours 1 C at 1.18 Å, 1 K at 2.73 Å
Volume 431.3 Å³ per formula unit, formation energy -0.551 eV/atom

Relaxed crystal structures (±5 kJ/mol per atom)

Li6TeN4
Space group P4_2/nmc (No. 137), 22 atoms in the conventional cell, origin choice 2
Cell: a = 6.723 Å, c = 4.877 Å
Li ×4 at 0.2500 0.2500 0.3245; neighbours 4 N at 2.02–2.16 Å
Li ×8 at 0.4624 0.9624 0.2500; neighbours 4 N at 2.05–2.18 Å
Te ×2 at 0.7500 0.2500 0.2500; neighbours 4 N at 1.94 Å
N ×8 at 0.5020 0.2500 0.0484; neighbours 1 Te at 1.94 Å, 6 Li at 2.02–2.18 Å
Volume 110.2 Å³ per formula unit, formation energy -418 kJ/mol
Same arrangement of atoms: Li6OsN4, Li6FeN4, Li6CuO4, Li6MnO4

Er2CuGa
Space group P4/mmm (No. 123), 4 atoms in the conventional cell
Cell: a = 3.409 Å, c = 7.109 Å
Er ×2 at 0.5000 0.5000 0.7594; neighbours 4 Cu at 2.96 Å, 4 Ga at 3.04 Å, 6 Er at 3.41–3.69 Å
Ga ×1 at 0.0000 0.0000 0.5000; neighbours 8 Er at 3.04 Å
Cu ×1 at 0.0000 0.0000 0.0000; neighbours 8 Er at 2.96 Å
Volume 82.6 Å³ per formula unit, formation energy -184 kJ/mol
Same arrangement of atoms: La2ZnAl

Ni3GaSb
Space group P-6m2 (No. 187), 5 atoms in the conventional cell
Cell: a = 4.097 Å, c = 4.936 Å
Ga ×1 at 0.6667 0.3333 0.5000; neighbours 8 Ni at 2.47–2.66 Å
Ni ×2 at 0.0000 0.0000 0.7457; neighbours 5 Ni at 2.43–2.68 Å, 3 Ga at 2.66 Å, 3 Sb at 2.68 Å
Ni ×1 at 0.6667 0.3333 0.0000; neighbours 3 Sb at 2.37 Å, 2 Ga at 2.47 Å, 6 Ni at 2.68 Å
Sb ×1 at 0.3333 0.6667 0.0000; neighbours 9 Ni at 2.37–2.68 Å
Volume 71.8 Å³ per formula unit, formation energy -101 kJ/mol

YbFe6Ga6
Space group Immm (No. 71), 26 atoms in the conventional cell
Cell: a = 5.007 Å, b = 8.467 Å, c = 8.620 Å
Yb ×2 at 0.5000 0.0000 0.0000; neighbours 8 Ga at 2.81–2.96 Å, 12 Fe at 3.24–3.27 Å
Ga ×4 at 0.0000 0.8315 0.5000; neighbours 6 Fe at 2.59–2.61 Å, 1 Yb at 2.81 Å, 1 Ga at 2.85 Å
Ga ×4 at 0.5000 0.0000 0.6567; neighbours 6 Fe at 2.56–2.59 Å, 3 Ga at 2.70–2.86 Å, 1 Yb at 2.96 Å
Ga ×4 at 0.0000 0.0000 0.1821; neighbours 6 Fe at 2.53–2.59 Å, 2 Ga at 2.86 Å, 2 Yb at 2.96 Å
Fe ×4 at 0.5000 0.2569 0.5000; neighbours 4 Fe at 2.49 Å, 6 Ga at 2.56–2.61 Å, 2 Yb at 3.24 Å
Fe ×8 at 0.2500 0.7500 0.2500; neighbours 4 Fe at 2.49 Å, 6 Ga at 2.53–2.59 Å, 2 Yb at 3.27 Å
Volume 182.7 Å³ per formula unit, formation energy -344 kJ/mol